# Crystal structure (calculated, from a machine-learned potential, ±1.2 kcal/mol per atom)

CdSnSb2
Space group I-42d (No. 122), 16 atoms in the conventional cell
Cell: a = 6.472 Å, c = 12.789 Å
Cd ×4 at 0.0000 0.0000 0.5000
Sn ×4 at 0.5000 0.5000 0.5000
Sb ×8 at 0.7481 0.7500 0.1250
Volume 133.9 Å³ per formula unit, formation energy −5 kcal/mol
Same arrangement of atoms: CdGeP2, GaFeN2, ZnSiP2, MgSnAs2